# Reactions of CdO with oxides of group 13 (computed, ±11 kJ/mol)

element  reaction               energy per formula unit of product (kJ/mol)  change in volume (%)
B        B2O3 + CdO = CdB2O4    -56                                          -3.3
Al       Al2O3 + CdO = CdAl2O4  17                                           7.3
Ga       Ga2O3 + CdO = CdGa2O4  -11                                          1.6
In       In2O3 + CdO = CdIn2O4  -14                                          6.3

* * *

# Reactions of MnS with sulfides of group 12 (±5 kcal/mol)

Zn: reaction 4 ZnS + MnS → Zn4MnS5; reaction energy per formula unit formed 2 kcal/mol. Cd: reaction 4 CdS + MnS → Cd4MnS5; reaction energy per formula unit formed 1 kcal/mol. Hg: reaction 4 HgS + MnS → Hg4MnS5; reaction energy per formula unit formed 4 kcal/mol.

* * *

# Reactions of CdS with sulfides of the 3d metals (±0.2 eV)

{"element": "Mn", "reaction": "MnS + 4 CdS ⟶ Cd4MnS5", "reaction energy per formula unit formed (eV)": "0.04", "change in volume (%)": "4.0"}
{"element": "Fe", "reaction": "FeS + 4 CdS ⟶ Cd4FeS5", "reaction energy per formula unit formed (eV)": "0.11", "change in volume (%)": "4.0"}
{"element": "Co", "reaction": "CoS + 4 CdS ⟶ Cd4CoS5", "reaction energy per formula unit formed (eV)": "0.17", "change in volume (%)": "5.3"}